Polymorphs of NIO3 (calculated, ±7 meV/atom)

a) P2_12_12_1, 86.1 Å³ per formula unit, energy above the lowest 0 meV/atom; a = 4.084 Å, b = 7.007 Å, c = 12.029 Å
   I (0.748, 0.492, 0.281): 2 O at 2.21–2.23 Å
   N (0.663, 0.481, 0.031): 3 O at 1.20–1.29 Å
   O (0.532, 0.416, 0.942): 1 N at 1.28 Å, 1 I at 2.23 Å
   O (0.533, 0.409, 0.119): 1 N at 1.29 Å, 1 I at 2.21 Å
   O (0.618, 0.405, 0.533): 1 N at 1.20 Å

b) Cc, 79.9 Å³ per formula unit, energy above the lowest 238 meV/atom; a = 5.667 Å, b = 6.733 Å, c = 8.589 Å, β = 102.9 °
   I (0.945, 0.008, 0.946): 2 O at 1.84 Å
   N (0.491, 0.030, 0.286): 1 O at 1.11 Å
   O (0.597, 0.267, 0.950): 1 I at 1.84 Å
   O (0.505, 0.979, 0.165): 1 N at 1.11 Å
   O (0.461, 0.395, 0.248): 1 I at 1.84 Å


Polymorphs of NO2

1) P1, 46.4 Å³ per formula unit, energy above the lowest 149 meV/atom
   N: 2 O at 1.19 Å
   O: 1 N at 1.19 Å
2) P1, 45.3 Å³ per formula unit, energy above the lowest 267 meV/atom
   N: 2 O at 1.15–1.53 Å
   O: 1 N at 1.15–1.53 Å, 0 to 1 O at 1.40 Å
3) Im-3, 36.9 Å³ per formula unit, energy above the lowest 0 meV/atom
   N: 2 O at 1.19 Å
   O: 1 N at 1.19 Å
4) P-1, 55.6 Å³ per formula unit, energy above the lowest 48 meV/atom
   N: 1 N at 1.11 Å
   O: 1 O at 1.20 Å
5) P2_1/c, 36.9 Å³ per formula unit, energy above the lowest 3 meV/atom
   N: 2 O at 1.19 Å
   O: 1 N at 1.19 Å
6) Im-3, 49.7 Å³ per formula unit, energy above the lowest 35 meV/atom
   N: 2 O at 1.19 Å
   O: 1 N at 1.19 Å


Polymorphs of NO6

1) P2_12_12_1, 105.4 Å³ per formula unit, relative energy 206 meV/atom; a = 3.555 Å, b = 8.592 Å, c = 13.806 Å
   N: 3 O at 1.22–1.25 Å
   O: 0 to 1 N at 1.22–1.25 Å, 0 to 2 O at 1.27 Å

2) P1, 113.0 Å³ per formula unit, relative energy 0 meV/atom; a = 3.379 Å, b = 9.831 Å, c = 13.736 Å, α = 90.1 °, β = 90.1 °, γ = 97.7 °
   N: 3 O at 1.21–1.24 Å
   O: 0 to 1 N at 1.21–1.24 Å, 0 to 1 O at 1.21 Å


Polymorphs of NS (±1.3 kJ/mol)

A) Pbcn, 32.5 Å³ per formula unit, energy above the lowest 1.2 kJ/mol; a = 8.711 Å, b = 8.660 Å, c = 6.898 Å
   S: 2 N at 1.62 Å
   N: 2 S at 1.62 Å
B) P2_1, 36.4 Å³ per formula unit, energy above the lowest 29.7 kJ/mol; a = 5.688 Å, b = 4.390 Å, c = 5.852 Å, β = 95.2 °
   S: 2 N at 1.46–1.79 Å
   N: 1 to 3 S at 1.46–1.79 Å
C) P1, 33.7 Å³ per formula unit, energy above the lowest 28.5 kJ/mol; a = 3.998 Å, b = 4.495 Å, c = 33.861 Å, α = 90.4 °, β = 92.9 °, γ = 91.8 °
   S: 1 to 3 N at 1.47–1.68 Å, 0 to 1 S at 2.10–2.26 Å
   N: 1 to 2 S at 1.47–1.68 Å, 0 to 1 N at 1.31 Å
D) P-1, 34.3 Å³ per formula unit, energy above the lowest 17.3 kJ/mol; a = 3.694 Å, b = 4.478 Å, c = 4.796 Å, α = 69.8 °, β = 67.4 °, γ = 81.4 °
   S: 2 N at 1.64 Å, 1 S at 2.33 Å
   N: 2 S at 1.64 Å
E) P2_1/c, 32.0 Å³ per formula unit, energy above the lowest 0.0 kJ/mol; a = 4.214 Å, b = 4.410 Å, c = 7.304 Å, β = 109.4 °
   S: 2 N at 1.60–1.62 Å
   N: 2 S at 1.60–1.62 Å
F) P2_1, 37.9 Å³ per formula unit, energy above the lowest 51.1 kJ/mol; a = 3.908 Å, b = 6.696 Å, c = 26.133 Å, β = 93.0 °
   S: 1 to 2 N at 1.46–1.74 Å, 0 to 1 S at 2.11–2.27 Å
   N: 1 to 2 S at 1.46–1.74 Å


Polymorphs of NSClO (±7 meV/atom)

a) Pnma, 69.2 Å³ per formula unit, energy above the lowest 0 meV/atom; a = 7.415 Å, b = 11.279 Å, c = 9.924 Å
   S: 1 O at 1.41 Å, 2 N at 1.56 Å, 1 Cl at 2.00 Å
   N: 2 S at 1.56 Å
   Cl: 1 S at 2.00 Å
   O: 1 S at 1.41 Å

b) P2_1/c, 69.3 Å³ per formula unit, energy above the lowest 12 meV/atom; a = 5.625 Å, b = 11.210 Å, c = 13.874 Å, β = 108.1 °
   S: 1 O at 1.41 Å, 2 N at 1.56 Å, 1 Cl at 1.99 Å
   N: 2 S at 1.56 Å
   Cl: 1 S at 1.99 Å
   O: 1 S at 1.41 Å


Polymorphs of NSe2Cl3

A) Pbca, 146.3 Å³ per formula unit, energy above the lowest 1 meV/atom; a = 8.017 Å, b = 23.923 Å, c = 12.203 Å
   Se: 1 N at 1.74 Å, 1 to 2 Cl at 2.20–2.66 Å
   N: 2 Se at 1.74 Å
   Cl: 1 to 2 Se at 2.20–2.66 Å

B) P2_1/c, 147.1 Å³ per formula unit, energy above the lowest 0 meV/atom; a = 8.902 Å, b = 8.758 Å, c = 7.564 Å, β = 93.8 °
   Se: 1 N at 1.73 Å, 1 Cl at 2.17–2.21 Å
   N: 2 Se at 1.73 Å
   Cl: 0 to 1 Se at 2.17–2.21 Å